Relaxed crystal structures (calculated, from a machine-learned potential, ±5 kJ/mol per atom)

SmDyRu2
Space group Fm-3m (No. 225), 16 atoms in the conventional cell
Cell: a = 6.781 Å
Sm ×4 at 0.5000 0.5000 0.0000; neighbours 8 Ru at 2.94 Å, 6 Dy at 3.39 Å, 12 Sm at 4.79 Å
Dy ×4 at 0.0000 0.5000 0.0000; neighbours 8 Ru at 2.94 Å, 6 Sm at 3.39 Å, 12 Dy at 4.79 Å
Ru ×8 at 0.2500 0.7500 0.7500; neighbours 4 Dy at 2.94 Å, 4 Sm at 2.94 Å, 6 Ru at 3.39 Å
Volume 77.9 Å³ per formula unit, formation energy -94 kJ/mol

Pm3Nd
Space group P6_3/mmc (No. 194), 8 atoms in the conventional cell
Cell: a = 7.223 Å, c = 5.818 Å
Pm ×6 at 0.1663 0.3327 0.2500; neighbours 8 Pm at 3.58–3.62 Å, 4 Nd at 3.58–3.61 Å
Nd ×2 at 0.3333 0.6667 0.7500; neighbours 12 Pm at 3.58–3.61 Å
Volume 131.4 Å³ per formula unit, formation energy 7 kJ/mol
Same arrangement of atoms: Ti3Sn, FeCu3, Sr3Ca, Sc3As

Gd3NS3
Space group Pnma (No. 62), 28 atoms in the conventional cell
Cell: a = 11.907 Å, b = 3.864 Å, c = 12.750 Å
Gd ×4 at 0.2187 0.2500 0.1373; neighbours 1 N at 2.27 Å, 6 S at 2.74–3.03 Å
Gd ×4 at 0.9559 0.7500 0.1454; neighbours 2 N at 2.30 Å, 5 S at 2.79–3.26 Å
Gd ×4 at 0.5754 0.2500 0.1285; neighbours 1 N at 2.20 Å, 5 S at 2.77–2.95 Å
S ×4 at 0.6363 0.7500 0.4949; neighbours 5 Gd at 2.74–2.94 Å
S ×4 at 0.7279 0.7500 0.1942; neighbours 5 Gd at 2.78–2.89 Å
S ×4 at 0.9111 0.7500 0.3977; neighbours 6 Gd at 2.77–3.26 Å
N ×4 at 0.4592 0.7500 0.7023; neighbours 4 Gd at 2.20–2.30 Å
Volume 146.6 Å³ per formula unit, formation energy -1502 kJ/mol

Li2O
Space group P1 (No. 1), 102 atoms in the conventional cell
Cell: a = 8.756 Å, b = 9.818 Å, c = 9.821 Å, α = 90.51 °, β = 100.59 °, γ = 93.93 °
Li: neighbours 3 to 6 O at 1.79–2.45 Å
O: neighbours 7 to 9 Li at 1.79–2.45 Å
Volume 24.3 Å³ per formula unit, formation energy -577 kJ/mol

* * *

Relaxed crystal structure (±0.05 eV/atom)

### GeCN2
Space group P2_1/c (No. 14), 16 atoms in the conventional cell
Cell: a = 5.170 Å, b = 9.506 Å, c = 5.299 Å, β = 117.48 °
Ge ×4 at 0.1353 0.8874 0.8311; neighbours 3 N at 1.93–2.09 Å
C ×4 at 0.5073 0.3348 0.9236; neighbours 2 N at 1.19–1.26 Å
N ×4 at 0.2380 0.8075 0.5383; neighbours 1 C at 1.26 Å, 2 Ge at 2.01–2.09 Å
N ×4 at 0.2746 0.1475 0.4123; neighbours 1 C at 1.19 Å, 1 Ge at 1.93 Å
Volume 57.8 Å³ per formula unit, formation energy 0.322 eV/atom